Relaxed crystal structure (calculated, ±0.03 eV per atom)

Li5CoO4
Space group Pbca (No. 61), 80 atoms in the conventional cell
Cell: a = 9.059 Å, b = 9.084 Å, c = 9.063 Å
Li ×8 at 0.6113 0.6424 0.6108
Li ×8 at 0.1081 0.3394 0.6189
Li ×8 at 0.8535 0.8758 0.6219
Li ×8 at 0.8758 0.6079 0.6493
Li ×8 at 0.1177 0.8955 0.6577
Co ×8 at 0.1481 0.6188 0.6116
O ×8 at 0.2512 0.9832 0.5049
O ×8 at 0.0066 0.7471 0.5351
O ×8 at 0.0330 0.5008 0.7437
O ×8 at 0.2474 0.7415 0.7453
Volume 93.2 Å³ per formula unit, formation energy -19.02 eV per formula unit